Lowest-energy products of mixtures of solids, 0 K (calculated, machine-learned potential)

GeF4 + PbF2: no products of lower energy found

PBr3 + TaBr5: no products of lower energy found

CdBr2 + Mg → Cd + MgBr2
Formation energies (eV): CdBr2 -3.164; Mg 0.000; Cd 0.000; MgBr2 -5.306.
ΔE = 1×(0.000) + 1×(-5.306) − 1×(-3.164) − 1×(0.000) ≈ -2.14 ± 0.08 eV

4 BiI3 + 3 Zr → 4 Bi + 3 ZrI4
Formation energies (eV): BiI3 -1.588; Zr 0.000; Bi 0.000; ZrI4 -5.165.
ΔE = 4×(0.000) + 3×(-5.165) − 4×(-1.588) − 3×(0.000) ≈ -9.14 ± 0.4 eV

AsF3 + CF4: no products of lower energy found

PbF2 + PuF4: no products of lower energy found

GeTe + Nd2Te3 → Ge + 2 NdTe2
Formation energies (eV): GeTe -0.13; Nd2Te3 -8.62; Ge 0.00; NdTe2 -4.48.
ΔE = 1×(0.00) + 2×(-4.48) − 1×(-0.13) − 1×(-8.62) = -0.21 ± 0.3 eV

Yb2S3 + HfS2: no products of lower energy found

TcI4 + CrI3: no products of lower energy found

PuSe2 + Sb2Se3: no products of lower energy found


GeF2 + XeF4 ⟶ GeF4 + XeF2   -119 ± 1.3 kcal/mol
TcO2 + Ir: no products of lower energy found
AuBr3 + 3 TlBr ⟶ Au + 3 TlBr2   -13 ± 5 kcal/mol
Er2Te3 + HfTe2: no products of lower energy found
Sc2Te3 + 2 Ho ⟶ 2 HoTe + Sc2Te   -40 ± 6 kcal/mol
Ca3N2 + DyN: no products of lower energy found


12 GeF2 + Tc = 3 Ge3F8 + TcGe3
Formation energies (eV): GeF2 −6.493; Tc 0.000; Ge3F8 −26.252; TcGe3 −0.169.
ΔE = 3×(−26.252) + 1×(−0.169) − 12×(−6.493) − 1×(0.000) ≈ −1.01 ± 0.7 eV

Pr2Se3 + Fe: no products of lower energy found

PaCl5 + SbCl3: no products of lower energy found


2 GeF2 + 2 MoF6 ⟶ 2 GeF4 + MoF3 + MoF5
Formation energies (eV): GeF2 -6.49; MoF6 -16.84; GeF4 -12.81; MoF3 -9.58; MoF5 -14.60.
ΔE = 2×(-12.81) + 1×(-9.58) + 1×(-14.60) − 2×(-6.49) − 2×(-16.84) = -3.14 ± 0.15 eV

Ga2Se3 + WSe2: no products of lower energy found

3 Tl2S + 2 Tb ⟶ 6 Tl + Tb2S3
Formation energies (eV): Tl2S -0.87; Tb 0.00; Tl 0.00; Tb2S3 -11.98.
ΔE = 6×(0.00) + 1×(-11.98) − 3×(-0.87) − 2×(0.00) = -9.37 ± 0.4 eV


GeF4 + RhF3: no products of lower energy found
AcI3 + ZrI4: no products of lower energy found
CF4 + 2 Fe -> C + 2 FeF2   -4.82 ± 0.14 eV
PtO2 + Al2O3: no products of lower energy found


GeF4 + 2 Be → Ge + 2 BeF2
Formation energies (eV): GeF4 -12.812; Be 0.000; Ge 0.000; BeF2 -10.728.
ΔE = 1×(0.000) + 2×(-10.728) − 1×(-12.812) − 2×(0.000) ≈ -8.64 ± 0.14 eV

2 CsCl + GeCl4 → Cs2GeCl6
Formation energies (eV): CsCl -4.601; GeCl4 -5.674; Cs2GeCl6 -15.277.
ΔE = 1×(-15.277) − 2×(-4.601) − 1×(-5.674) ≈ -0.40 ± 0.07 eV

ZnO + TcO2: no products of lower energy found

GaBr3 + Au: no products of lower energy found

Lu2Te3 + PbTe: no products of lower energy found

Tm2S3 + Mn: no products of lower energy found


GeF4 + Hg2F2: no products of lower energy found

P3N5 + LaN: no products of lower energy found

Nb2O5 + Ni: no products of lower energy found

CaTe + Eu ⟶ Ca + EuTe
Formation energies (kJ/mol): CaTe -365.5; Eu 0.0; Ca 0.0; EuTe -386.1.
ΔE = 1×(0.0) + 1×(-386.1) − 1×(-365.5) − 1×(0.0) ≈ -21 ± 11 kJ/mol


3 GeF2 + 2 IrF3 ⟶ 2 Ir + 3 GeF4   -7.69 ± 0.3 eV
4 UCl6 + 3 Hf ⟶ 3 HfCl4 + 4 UCl3   -22.55 ± 0.6 eV


Polymorphs of Fe3Ge (±7 meV/atom)

A) P6_3/mmc, 48.1 Å³ per formula unit, energy above the lowest 16 meV/atom; a = 5.131 Å, c = 4.217 Å
   Fe (0.837, 0.675, 0.250): 8 Fe at 2.50–2.63 Å, 4 Ge at 2.57–2.60 Å
   Ge (0.333, 0.667, 0.250): 12 Fe at 2.57–2.60 Å

B) Pm-3m, 48.3 Å³ per formula unit, energy above the lowest 0 meV/atom; a = 3.643 Å
   Fe (0.000, 0.500, 0.500): 8 Fe at 2.58 Å, 4 Ge at 2.58 Å
   Ge (0.000, 0.000, 0.000): 12 Fe at 2.58 Å

C) Fm-3m, 47.0 Å³ per formula unit, energy above the lowest 10 meV/atom; a = 5.727 Å
   Fe (0.500, 0.000, 0.500): 8 Fe at 2.48 Å, 6 Ge at 2.86 Å
   Fe (0.750, 0.250, 0.250): 4 Ge at 2.48 Å, 10 Fe at 2.48–2.86 Å
   Ge (0.000, 0.000, 0.500): 14 Fe at 2.48–2.86 Å


Polymorphs of FeSiGe (±1.9 kJ/mol)

A) Cmce, 40.3 Å³ per formula unit, relative energy 3.7 kJ/mol; a = 10.200 Å, b = 7.895 Å, c = 8.007 Å
   Fe (0.717, 0.500, 0.000): 4 Si at 2.35–2.43 Å, 4 Ge at 2.39–2.45 Å, 2 Fe at 3.08 Å
   Fe (0.500, 0.805, 0.686): 4 Si at 2.34–2.54 Å, 4 Ge at 2.38–2.46 Å, 2 Fe at 3.08 Å
   Si (0.628, 0.229, 0.045): 4 Fe at 2.34–2.54 Å, 3 Ge at 2.57–2.63 Å, 2 Si at 2.61 Å
   Ge (0.373, 0.543, 0.727): 4 Fe at 2.38–2.46 Å, 2 Ge at 2.54–2.58 Å, 3 Si at 2.57–2.63 Å

B) Cmce, 40.1 Å³ per formula unit, relative energy 0.0 kJ/mol; a = 10.128 Å, b = 7.932 Å, c = 7.992 Å
   Fe (0.716, 0.000, 0.000): 4 Si at 2.36–2.46 Å, 4 Ge at 2.39–2.41 Å, 2 Fe at 3.06 Å
   Fe (0.500, 0.808, 0.813): 4 Si at 2.35–2.49 Å, 4 Ge at 2.39–2.48 Å, 2 Fe at 3.06 Å
   Si (0.127, 0.958, 0.231): 4 Fe at 2.35–2.49 Å, 2 Si at 2.52–2.57 Å, 3 Ge at 2.54–2.67 Å
   Ge (0.372, 0.775, 0.551): 4 Fe at 2.39–2.48 Å, 3 Si at 2.54–2.67 Å, 2 Ge at 2.60–2.63 Å